# Lowest-energy products of mixtures of solids, 0 K (computed)

SiI4 + DyI3: no products of lower energy found
ErCl3 + Mn: no products of lower energy found
RbBr + Au: no products of lower energy found
FeI2 + MnI2: no products of lower energy found
Mn3N2 + 2 Tm -> 3 Mn + 2 TmN   -141 ± 14 kcal/mol
4 CeTe2 + Ru -> 2 Ce2Te3 + RuTe2   -9 ± 11 kcal/mol
DyBr3 + Al: no products of lower energy found
2 VCl5 + 5 Cu -> 5 CuCl + VCl2 + VCl3   -128 ± 8 kcal/mol
Sc2Se3 + 2 Lu -> Sc + 2 LuSe + ScSe   -23 ± 6 kcal/mol
GaBr3 + HfBr4: no products of lower energy found

---

Fe2O3 + 2 Sm -> 2 Fe + Sm2O3   −10.24 ± 0.14 eV
GeS2 + Bi2S3: no products of lower energy found
K2Se + Pm2Se3: no products of lower energy found
PdTe + EuTe: no products of lower energy found
MgBr2 + Al: no products of lower energy found
BF3 + Fe: no products of lower energy found
2 MoO3 + Re -> 2 MoO2 + ReO2   −1.21 ± 0.18 eV
2 CuSe + Th -> 2 Cu + ThSe2   −5.20 ± 0.19 eV
PdSe2 + Ag2Se: no products of lower energy found
TcO2 + Cr2O3: no products of lower energy found

---

SbF3 + Tb → Sb + TbF3
Formation energies (eV): SbF3 -9.67; Tb 0.00; Sb 0.00; TbF3 -17.60.
ΔE = 1×(0.00) + 1×(-17.60) − 1×(-9.67) − 1×(0.00) = -7.93 ± 0.1 eV

RuF3 + Cr → Ru + CrF3
Formation energies (eV): RuF3 -6.595; Cr 0.000; Ru 0.000; CrF3 -11.899.
ΔE = 1×(0.000) + 1×(-11.899) − 1×(-6.595) − 1×(0.000) ≈ -5.30 ± 0.1 eV

Ge3N4 + SmN: no products of lower energy found

SiI4 + 4 Li → Si + 4 LiI
Formation energies (eV): SiI4 -2.14; Li 0.00; Si 0.00; LiI -2.82.
ΔE = 1×(0.00) + 4×(-2.82) − 1×(-2.14) − 4×(0.00) = -9.14 ± 0.18 eV

MnSe + CdSe: no products of lower energy found

4 PF5 + 5 Th → 4 P + 5 ThF4
Formation energies (eV): PF5 -16.811; Th 0.000; P 0.000; ThF4 -21.915.
ΔE = 4×(0.000) + 5×(-21.915) − 4×(-16.811) − 5×(0.000) ≈ -42.33 ± 0.6 eV

---

2 ReF7 + 7 Pb ⟶ 2 Re + 7 PbF2   -414 ± 10 kcal/mol
TiSe2 + SnSe2: no products of lower energy found
3 P2S5 + 10 Gd ⟶ 6 P + 5 Gd2S3   -1284 ± 20 kcal/mol
3 GeI2 + 2 Sm ⟶ 3 Ge + 2 SmI3   -216 ± 5 kcal/mol
Au2O3 + 2 Rh ⟶ 2 Au + Rh2O3   -91 ± 3 kcal/mol
ZnI2 + Mn ⟶ Zn + MnI2   -10 ± 1.8 kcal/mol